Crystal structures (calculated, machine-learned potential, ±0.05 eV/atom)

### Na5Li3Ba7N3
Space group F-43m (No. 216), 144 atoms in the conventional cell
Cell: a = 17.528 Å
Ba ×16 at 0.1040 0.3960 0.3960; neighbours 3 N at 2.69 Å, 4 Li at 3.16–4.22 Å, 6 Ba at 3.63–4.15 Å, 3 Na at 3.98 Å
Ba ×24 at 0.5000 0.0000 0.2102; neighbours 1 N at 2.48 Å, 1 Li at 3.68 Å, 4 Ba at 4.15 Å, 6 Na at 4.31–4.44 Å
Ba ×16 at 0.1034 0.3966 0.6034; neighbours 3 N at 2.68 Å, 1 Li at 3.14 Å, 6 Ba at 3.63–4.15 Å, 6 Na at 4.14–4.29 Å
Na ×24 at 0.2500 0.0094 0.2500; neighbours 2 Li at 3.47 Å, 2 Na at 3.72 Å, 8 Ba at 3.98–4.44 Å
Na ×16 at 0.1719 0.1719 0.6719; neighbours 6 Na at 3.72–3.87 Å, 6 Ba at 4.29–4.31 Å
Li ×16 at 0.3176 0.3176 0.3176; neighbours 3 Na at 3.47 Å, 3 Ba at 4.22 Å
Li ×4 at 0.5000 0.5000 0.0000; neighbours 8 Ba at 3.14–3.16 Å
Li ×4 at 0.5000 0.0000 0.0000; neighbours 6 Ba at 3.68 Å
N ×24 at 0.3515 0.5000 0.0000; neighbours 5 Ba at 2.48–2.69 Å
Volume 673.2 Å³ per formula unit, formation energy -0.253 eV/atom

### SrMg4
Space group P6_3/mmc (No. 194), 90 atoms in the conventional cell
Cell: a = 10.395 Å, c = 27.831 Å
Sr ×12 at 0.8649 0.7297 0.5617; neighbours 12 Mg at 3.59–3.77 Å, 4 Sr at 4.21 Å
Sr ×6 at 0.4686 0.5314 0.7500; neighbours 14 Mg at 3.67–3.85 Å, 2 Sr at 4.22 Å
Mg ×4 at 0.0000 0.0000 0.8414; neighbours 9 Mg at 3.02–3.32 Å, 3 Sr at 3.63 Å
Mg ×12 at 0.6649 0.8325 0.8465; neighbours 8 Mg at 2.96–3.27 Å, 4 Sr at 3.77–3.85 Å
Mg ×12 at 0.7665 0.5331 0.4455; neighbours 9 Mg at 3.00–3.34 Å, 3 Sr at 3.66–3.69 Å
Mg ×12 at 0.8215 0.1785 0.6884; neighbours 8 Mg at 3.27–3.43 Å, 3 Sr at 3.61–3.67 Å
Mg ×4 at 0.6667 0.3333 0.3519; neighbours 9 Mg at 2.99–3.33 Å, 3 Sr at 3.74 Å
Mg ×12 at 0.4874 0.9747 0.3807; neighbours 9 Mg at 3.26–3.43 Å, 3 Sr at 3.62–3.72 Å
Mg ×4 at 0.6667 0.3333 0.5468; neighbours 9 Mg at 3.27–3.43 Å, 3 Sr at 3.59 Å
Mg ×6 at 0.0000 0.5000 0.0000; neighbours 8 Mg at 3.02–3.33 Å, 4 Sr at 3.74 Å
Mg ×6 at 0.8018 0.9009 0.7500; neighbours 10 Mg at 2.96–3.27 Å, 2 Sr at 3.67 Å
Volume 144.7 Å³ per formula unit, formation energy -0.029 eV/atom

### Gd4As2O9
Space group P2_1/c (No. 14), 60 atoms in the conventional cell
Cell: a = 7.319 Å, b = 10.763 Å, c = 12.195 Å, β = 107.23 °
Gd ×4 at 0.0066 0.1457 0.7634; neighbours 6 O at 2.20–2.40 Å
Gd ×4 at 0.1701 0.8998 0.5911; neighbours 7 O at 2.26–2.73 Å
Gd ×4 at 0.3258 0.3995 0.9027; neighbours 7 O at 2.21–2.65 Å
Gd ×4 at 0.5071 0.6679 0.7653; neighbours 7 O at 2.19–2.54 Å
As ×4 at 0.1907 0.4004 0.6041; neighbours 3 O at 1.76–1.81 Å
As ×4 at 0.3339 0.9010 0.8951; neighbours 3 O at 1.75–1.81 Å
O ×4 at 0.0801 0.2717 0.9123; neighbours 3 Gd at 2.20–2.29 Å
O ×4 at 0.0761 0.5424 0.9051; neighbours 4 Gd at 2.26–2.40 Å
O ×4 at 0.2421 0.7808 0.7975; neighbours 1 As at 1.75 Å, 3 Gd at 2.28–2.73 Å
O ×4 at 0.1976 0.2809 0.7037; neighbours 1 As at 1.76 Å, 3 Gd at 2.28–2.65 Å
O ×4 at 0.2875 0.0212 0.7910; neighbours 1 As at 1.77 Å, 3 Gd at 2.39–2.67 Å
O ×4 at 0.2480 0.5208 0.7098; neighbours 1 As at 1.79 Å, 3 Gd at 2.40–2.60 Å
O ×4 at 0.4270 0.7768 0.6062; neighbours 3 Gd at 2.19–2.27 Å
O ×4 at 0.4272 0.3538 0.6010; neighbours 2 As at 1.81 Å, 1 Gd at 2.54 Å
O ×4 at 0.5846 0.5422 0.9155; neighbours 4 Gd at 2.21–2.41 Å
Volume 229.4 Å³ per formula unit, formation energy -3.022 eV/atom

Crystal structures (±6 kJ/mol per atom)

LiMg14Hf
Space group P-6m2 (No. 187), 16 atoms in the conventional cell
Cell: a = 6.379 Å, c = 10.094 Å
Li ×1 at 0.6667 0.3333 0.0000; neighbours 12 Mg at 3.10–3.19 Å
Hf ×1 at 0.6667 0.3333 0.5000; neighbours 12 Mg at 3.09–3.19 Å
Mg ×3 at 0.6667 0.8333 0.0000; neighbours 10 Mg at 3.14–3.19 Å, 2 Li at 3.19 Å
Mg ×3 at 0.6732 0.8366 0.5000; neighbours 10 Mg at 3.11–3.25 Å, 2 Hf at 3.19 Å
Mg ×6 at 0.8293 0.1707 0.2508; neighbours 1 Hf at 3.09 Å, 1 Li at 3.10 Å, 10 Mg at 3.11–3.27 Å
Mg ×2 at 0.3333 0.6667 0.2546; neighbours 12 Mg at 3.11–3.19 Å
Volume 355.7 Å³ per formula unit, formation energy 48 kJ/mol
Same arrangement of atoms: Mg14MnAl, Mg14LaNb, SrMg14Sb, Mg14HfSn

Pu3Th
Space group I4/mmm (No. 139), 8 atoms in the conventional cell
Cell: a = 4.819 Å, c = 9.643 Å
Pu ×4 at 0.0000 0.5000 0.2500; neighbours 8 Pu at 3.41 Å, 4 Th at 3.41 Å
Pu ×2 at 0.5000 0.5000 0.0000; neighbours 6 Th at 3.41–4.82 Å, 8 Pu at 3.41 Å
Th ×2 at 0.0000 0.0000 0.0000; neighbours 14 Pu at 3.41–4.82 Å, 4 Th at 4.82 Å
Volume 112.0 Å³ per formula unit, formation energy 11 kJ/mol

ErSn3
Space group Pm-3m (No. 221), 4 atoms in the conventional cell
Cell: a = 4.623 Å
Er ×1 at 0.5000 0.5000 0.5000; neighbours 12 Sn at 3.27 Å, 6 Er at 4.62 Å
Sn ×3 at 0.0000 0.5000 0.0000; neighbours 4 Er at 3.27 Å, 8 Sn at 3.27 Å
Volume 98.8 Å³ per formula unit, formation energy -188 kJ/mol
Same arrangement of atoms: LaNd3, YbSn3, TiPt3, WFe3